## Relaxed crystal structure (calculated, from a machine-learned potential, ±3 kJ/mol per atom)

### CaV2O4
Space group P-1 (No. 2), 14 atoms in the conventional cell
Cell: a = 3.106 Å, b = 6.865 Å, c = 7.729 Å, α = 78.14 °, β = 79.73 °, γ = 77.23 °
Ca ×2 at 0.3366 0.1316 0.1726
V ×2 at 0.6435 0.5493 0.1744
V ×2 at 0.1338 0.1996 0.5339
O ×2 at 0.8821 0.5791 0.6819
O ×2 at 0.4516 0.7827 0.2937
O ×2 at 0.1792 0.6705 0.9965
O ×2 at 0.7540 0.0969 0.3867
Volume 77.9 Å³ per formula unit, formation energy -1808 kJ/mol

---

## Relaxed crystal structure (±0.7 kcal/mol per atom)

### CaV4O9
Space group P4/n (No. 85), 28 atoms in the conventional cell, origin choice 2
Cell: a = 8.299 Å, c = 4.967 Å
Ca ×2 at 0.2500 0.2500 0.1689; neighbours 8 O at 2.42–2.44 Å
V ×8 at 0.3418 0.5369 0.6286; neighbours 5 O at 1.61–2.03 Å
O ×2 at 0.2500 0.7500 0.5000; neighbours 4 V at 2.03 Å
O ×8 at 0.0012 0.6766 0.0537; neighbours 1 V at 1.61 Å, 1 Ca at 2.44 Å
O ×8 at 0.3559 0.0440 0.4653; neighbours 3 V at 1.95 Å, 1 Ca at 2.42 Å
Volume 171.1 Å³ per formula unit, formation energy -875 kcal/mol